Crystal structures (computed, machine-learned potential, ±0.05 eV per atom)

### AgMo6Se8
Space group R-3 (No. 148), 45 atoms in the conventional cell
Cell: a = 9.579 Å, c = 11.313 Å
Ag ×3 at 0.3333 0.6667 0.6667
Mo ×18 at 0.6845 0.1808 0.7324
Se ×6 at 0.6667 0.3333 0.5574
Se ×18 at 0.6281 0.6235 0.7492
Volume 299.6 Å³ per formula unit, formation energy -8.07 eV per formula unit

---

### AgMo3Se3
Space group P6_3/m (No. 176), 14 atoms in the conventional cell
Cell: a = 8.266 Å, c = 4.484 Å
Ag ×2 at 0.6667 0.3333 0.2500
Mo ×6 at 0.9437 0.7923 0.2500
Se ×6 at 0.2973 0.8935 0.2500
Volume 132.6 Å³ per formula unit, formation energy -2.73 eV per formula unit

---

### Mo6AgTe6
Space group C2/m (No. 12), 26 atoms in the conventional cell
Cell: a = 17.426 Å, b = 4.568 Å, c = 9.097 Å, β = 119.10 °
Ag ×2 at 0.0000 0.0000 0.0000
Te ×4 at 0.3852 0.5000 0.3568
Te ×4 at 0.4613 0.0000 0.7485
Te ×4 at 0.1823 0.0000 0.0963
Mo ×4 at 0.2852 0.0000 0.6912
Mo ×4 at 0.1508 0.0000 0.3758
Mo ×4 at 0.3151 0.0000 0.4310
Volume 316.4 Å³ per formula unit, formation energy -3.11 eV per formula unit

---

### Ti2MoAg
Space group Immm (No. 71), 8 atoms in the conventional cell
Cell: a = 3.296 Å, b = 4.714 Å, c = 8.432 Å
Ti ×4 at 0.5000 0.0000 0.7668
Ag ×2 at 0.0000 0.0000 0.5000
Mo ×2 at 0.0000 0.0000 0.0000
Volume 65.5 Å³ per formula unit, formation energy 0.65 eV per formula unit

---

### AgN
Space group Pm-3m (No. 221), 2 atoms in the conventional cell
Cell: a = 2.843 Å
Ag ×1 at 0.5000 0.5000 0.5000
N ×1 at 0.0000 0.0000 0.0000
Volume 23.0 Å³ per formula unit, formation energy 3.89 eV per formula unit

---

### AgN3
Space group I4/mcm (No. 140), 16 atoms in the conventional cell
Cell: a = 5.711 Å, c = 5.880 Å
Ag ×4 at 0.5000 0.5000 0.7500
N ×8 at 0.1458 0.6458 0.0000
N ×4 at 0.5000 0.0000 0.0000
Volume 48.0 Å³ per formula unit, formation energy 3.15 eV per formula unit


Ag3N
Space group I4mm (No. 107), 8 atoms in the conventional cell
Cell: a = 4.159 Å, c = 8.372 Å
Ag ×4 at 0.5000 0.0000 0.8222
Ag ×2 at 0.0000 0.0000 0.5486
N ×2 at 0.0000 0.0000 0.8076
Volume 72.4 Å³ per formula unit, formation energy 3.30 eV per formula unit

AgN
Space group P6_3/mmc (No. 194), 4 atoms in the conventional cell
Cell: a = 3.151 Å, c = 5.575 Å
Ag ×2 at 0.0000 0.0000 0.0000
N ×2 at 0.6667 0.3333 0.7500
Volume 24.0 Å³ per formula unit, formation energy 3.55 eV per formula unit